Crystal structures (calculated, ±0.03 eV/atom)

### CuEr2Te2S2O14
Space group P-1 (No. 2), 21 atoms in the conventional cell
Cell: a = 5.130 Å, b = 7.787 Å, c = 8.040 Å, α = 62.40 °, β = 73.89 °, γ = 85.03 °
Er ×2 at 0.9326 0.7497 0.9806; neighbours 8 O at 2.24–2.50 Å
Cu ×1 at 0.0000 0.0000 0.5000; neighbours 6 O at 1.94–2.27 Å
Te ×2 at 0.4925 0.7273 0.6550; neighbours 3 O at 1.87–1.91 Å
S ×2 at 0.2561 0.7467 0.2518; neighbours 4 O at 1.45–1.49 Å
O ×2 at 0.1472 0.5845 0.2403; neighbours 1 S at 1.48 Å, 1 Er at 2.40 Å
O ×2 at 0.1383 0.7451 0.4391; neighbours 1 S at 1.45 Å, 1 Cu at 2.27 Å
O ×2 at 0.5525 0.7387 0.2164; neighbours 1 S at 1.47 Å, 1 Er at 2.29 Å
O ×2 at 0.1782 0.9222 0.0927; neighbours 1 S at 1.49 Å, 2 Er at 2.40–2.50 Å
O ×2 at 0.2527 0.5582 0.8904; neighbours 1 Te at 1.87 Å, 2 Er at 2.30–2.32 Å
O ×2 at 0.7291 0.8116 0.7462; neighbours 1 Te at 1.88 Å, 1 Cu at 2.03 Å, 1 Er at 2.24 Å
O ×2 at 0.2528 0.9274 0.6596; neighbours 1 Te at 1.91 Å, 1 Cu at 1.94 Å, 1 Er at 2.45 Å
Volume 273.1 Å³ per formula unit, formation energy -2.088 eV/atom

---

### MgHf8N8O4
Space group P1 (No. 1), 21 atoms in the conventional cell
Cell: a = 5.378 Å, b = 5.437 Å, c = 10.616 Å, α = 76.49 °, β = 75.53 °, γ = 60.69 °
Hf ×1 at 0.4077 0.4287 0.7537; neighbours 2 O at 2.07–2.25 Å, 4 N at 2.09–2.31 Å
Hf ×1 at 0.9024 0.9568 0.2216; neighbours 4 N at 2.04–2.26 Å, 2 O at 2.19–2.64 Å
Hf ×1 at 0.3164 0.2963 0.0372; neighbours 4 N at 2.04–2.27 Å, 2 O at 2.15–2.57 Å
Hf ×1 at 0.1849 0.1570 0.4619; neighbours 4 N at 2.06–2.34 Å, 2 O at 2.16–2.41 Å
Hf ×1 at 0.8317 0.8081 0.5369; neighbours 4 N at 2.10–2.39 Å, 2 O at 2.11–2.29 Å
Hf ×1 at 0.0456 0.0934 0.7746; neighbours 4 N at 2.06–2.33 Å, 2 O at 2.17–2.49 Å
Hf ×1 at 0.6710 0.6830 0.9626; neighbours 2 O at 2.07–2.31 Å, 4 N at 2.10–2.35 Å
Hf ×1 at 0.5786 0.5882 0.2462; neighbours 4 N at 2.08–2.33 Å, 2 O at 2.11–2.23 Å
Mg ×1 at 0.5246 0.4876 0.4996; neighbours 2 O at 2.12 Å, 4 N at 2.15–2.19 Å
N ×1 at 0.8229 0.4216 0.6208; neighbours 4 Hf at 2.10–2.34 Å, 1 Mg at 2.15 Å
N ×1 at 0.6743 0.0781 0.8786; neighbours 4 Hf at 2.06–2.24 Å
N ×1 at 0.8667 0.1837 0.3759; neighbours 4 Hf at 2.06–2.39 Å, 1 Mg at 2.16 Å
N ×1 at 0.1634 0.8094 0.6144; neighbours 4 Hf at 2.15–2.33 Å, 1 Mg at 2.19 Å
N ×1 at 0.3123 0.9219 0.1236; neighbours 4 Hf at 2.04–2.29 Å
N ×1 at 0.0647 0.3732 0.8772; neighbours 4 Hf at 2.09–2.27 Å
N ×1 at 0.5937 0.8396 0.3799; neighbours 4 Hf at 2.15–2.27 Å, 1 Mg at 2.18 Å
N ×1 at 0.6277 0.3154 0.1183; neighbours 4 Hf at 2.04–2.35 Å
O ×1 at 0.3587 0.7081 0.8721; neighbours 4 Hf at 2.07–2.57 Å
O ×1 at 0.4509 0.1463 0.6167; neighbours 4 Hf at 2.11–2.49 Å, 1 Mg at 2.13 Å
O ×1 at 0.9271 0.6381 0.1192; neighbours 4 Hf at 2.11–2.31 Å
O ×1 at 0.2149 0.5488 0.3901; neighbours 1 Mg at 2.12 Å, 4 Hf at 2.16–2.64 Å
Volume 259.8 Å³ per formula unit, formation energy -2.098 eV/atom


Crystal structures (±1.2 kcal/mol per atom)

HgCr2O7
Space group P3_2 (No. 145), 30 atoms in the conventional cell
Cell: a = 7.178 Å, c = 9.480 Å
Cr ×3 at 0.7553 0.7320 0.9931; neighbours 4 O at 1.59–1.76 Å
Cr ×3 at 0.3176 0.9058 0.3302; neighbours 4 O at 1.59–1.76 Å
Hg ×3 at 0.9008 0.3605 0.6641; neighbours 5 O at 2.01–2.78 Å
O ×3 at 0.1960 0.2621 0.9705; neighbours 1 Cr at 1.59 Å, 1 Hg at 2.69 Å
O ×3 at 0.4612 0.0963 0.7852; neighbours 1 Cr at 1.70 Å, 1 Hg at 2.01 Å
O ×3 at 0.3447 0.6292 0.6542; neighbours 1 Cr at 1.59 Å, 1 Hg at 2.78 Å
O ×3 at 0.3904 0.0261 0.4977; neighbours 2 Cr at 1.76 Å
O ×3 at 0.7281 0.9360 0.0215; neighbours 1 Cr at 1.59 Å, 1 Hg at 2.72 Å
O ×3 at 0.8993 0.3636 0.8764; neighbours 1 Cr at 1.70 Å, 1 Hg at 2.01 Å
O ×3 at 0.8079 0.9936 0.3221; neighbours 1 Cr at 1.59 Å
Volume 141.0 Å³ per formula unit, formation energy -312 kcal/mol

PtH12N6Cl2O6
Space group P-1 (No. 2), 27 atoms in the conventional cell
Cell: a = 6.341 Å, b = 6.633 Å, c = 7.015 Å, α = 100.25 °, β = 113.65 °, γ = 96.75 °
H ×2 at 0.4235 0.9333 0.1423; neighbours 1 N at 1.02 Å
H ×2 at 0.2534 0.7388 0.1634; neighbours 1 N at 1.03 Å
H ×2 at 0.2559 0.7402 0.9278; neighbours 1 N at 1.03 Å
H ×2 at 0.9954 0.1404 0.3621; neighbours 1 N at 1.02 Å
H ×2 at 0.2454 0.0664 0.4129; neighbours 1 N at 1.02 Å
H ×2 at 0.2131 0.2985 0.3530; neighbours 1 N at 1.03 Å
Pt ×1 at 0.0000 0.0000 0.0000; neighbours 4 N at 2.05 Å, 2 Cl at 2.31 Å
N ×2 at 0.2624 0.8333 0.0646; neighbours 3 H at 1.02 Å, 1 Pt at 2.05 Å
N ×2 at 0.1321 0.1446 0.3194; neighbours 3 H at 1.02 Å, 1 Pt at 2.05 Å
N ×2 at 0.7201 0.3255 0.4491; neighbours 3 O at 1.24–1.27 Å
Cl ×2 at 0.7733 0.7399 0.0565; neighbours 1 Pt at 2.31 Å
O ×2 at 0.6995 0.4071 0.6136; neighbours 1 N at 1.25 Å
O ×2 at 0.7648 0.4338 0.3384; neighbours 1 N at 1.24 Å
O ×2 at 0.6961 0.1276 0.3954; neighbours 1 N at 1.27 Å
Volume 260.0 Å³ per formula unit, formation energy -297 kcal/mol